Lowest-energy products of mixtures of solids, 0 K (computed)

Er2O3 + Co: no products of lower energy found
SbF3 + TlF3 = TlSbF6   -41 ± 1.3 kcal/mol


Er2O3 + Pr: no products of lower energy found
IrI3 + PbI2: no products of lower energy found
ZnBr2 + FeBr3: no products of lower energy found


Er2O3 + 2 Y -> 2 Er + Y2O3
Formation energies (kJ/mol): Er2O3 −1899; Y 0; Er 0; Y2O3 −1924.
ΔE = 2×(0) + 1×(−1924) − 1×(−1899) − 2×(0) = −25 ± 13 kJ/mol

TlF + PF5 -> TlPF6
Formation energies (kJ/mol): TlF −326; PF5 −1622; TlPF6 −2059.
ΔE = 1×(−2059) − 1×(−326) − 1×(−1622) = −111 ± 6 kJ/mol

CaS + Pr2S3: no products of lower energy found

3 SnI2 + 2 AsI3 -> 2 As + 3 SnI4
Formation energies (kJ/mol): SnI2 −150.0; AsI3 −71.5; As 0.0; SnI4 −204.4.
ΔE = 2×(0.0) + 3×(−204.4) − 3×(−150.0) − 2×(−71.5) ≈ −20 ± 30 kJ/mol

2 MoO2 + IrO2 -> Ir + 2 MoO3
Formation energies (kJ/mol): MoO2 −588; IrO2 −250; Ir 0; MoO3 −753.
ΔE = 1×(0) + 2×(−753) − 2×(−588) − 1×(−250) = −80 ± 17 kJ/mol

Pr2O3 + 2 Y -> 2 Pr + Y2O3
Formation energies (kJ/mol): Pr2O3 −1798; Y 0; Pr 0; Y2O3 −1924.
ΔE = 2×(0) + 1×(−1924) − 1×(−1798) − 2×(0) = −126 ± 13 kJ/mol

AsCl5 + PmCl3: no products of lower energy found

WTe2 + 2 Pb -> W + 2 PbTe
Formation energies (kJ/mol): WTe2 −45.0; Pb 0.0; W 0.0; PbTe −67.3.
ΔE = 1×(0.0) + 2×(−67.3) − 1×(−45.0) − 2×(0.0) ≈ −90 ± 18 kJ/mol


Er2O3 + Ho2O3: no products of lower energy found

5 Cr2Te3 + 7 Ga2Te3 ⟶ 2 Cr5Te8 + 2 Ga7Te10
Formation energies (eV): Cr2Te3 -1.770; Ga2Te3 -2.044; Cr5Te8 -4.559; Ga7Te10 -7.052.
ΔE = 2×(-4.559) + 2×(-7.052) − 5×(-1.770) − 7×(-2.044) ≈ -0.06 ± 1.2 eV

ZnBr2 + Eu ⟶ Zn + EuBr2
Formation energies (eV): ZnBr2 -3.32; Eu 0.00; Zn 0.00; EuBr2 -7.25.
ΔE = 1×(0.00) + 1×(-7.25) − 1×(-3.32) − 1×(0.00) = -3.93 ± 0.08 eV

SmN + TmN: no products of lower energy found

Er2O3 + Tl2O: no products of lower energy found

Li2Te + GeTe: no products of lower energy found

CCl3 + RbCl: no products of lower energy found

PbO + Ba ⟶ Pb + BaO
Formation energies (eV): PbO -2.25; Ba 0.00; Pb 0.00; BaO -5.73.
ΔE = 1×(0.00) + 1×(-5.73) − 1×(-2.25) − 1×(0.00) = -3.48 ± 0.06 eV


Er2O3 + 2 PtO2 ⟶ Er2Pt2O7
Formation energies (eV): Er2O3 -19.686; PtO2 -1.716; Er2Pt2O7 -24.968.
ΔE = 1×(-24.968) − 1×(-19.686) − 2×(-1.716) ≈ -1.85 ± 0.18 eV

Eu2S3 + Ba ⟶ BaS + 2 EuS
Formation energies (eV): Eu2S3 -10.059; Ba 0.000; BaS -4.907; EuS -4.955.
ΔE = 1×(-4.907) + 2×(-4.955) − 1×(-10.059) − 1×(0.000) ≈ -4.76 ± 0.2 eV

EuS + Zn: no products of lower energy found

ScI3 + Ir: no products of lower energy found


Er2O3 + Tl: no products of lower energy found
5 TlCl + 7 Pd → 2 Pd3Tl + Tl3PdCl5   -14 ± 8 kcal/mol


Bond lengths by coordination number

| bond | neighbours | average length, median (Å) | average length, middle 80% (Å) | crystals | example |
| --- | --- | --- | --- | --- | --- |
| Er(III)–O | 4 | 2.13 | 2.13–2.13 | 4 | Rb3ErO3 |
| Er(III)–O | 6 | 2.26 | 2.22–2.29 | 33 | CsErO2 |
| Er(III)–O | 7 | 2.34 | 2.31–2.40 | 9 | Er3GaO6 |
| Er(III)–O | 8 | 2.36 | 2.32–2.37 | 16 | LiErP4O12 |


ErZO3, Z = V, Cr, Fe and Ni, space group Pnma (No. 62) (±3 kJ/mol per atom)

| compound | a (Å) | b (Å) | c (Å) | volume per formula unit (Å³) | energy of formation (kJ/mol) |
| --- | --- | --- | --- | --- | --- |
| ErVO3 | 5.639 | 7.492 | 5.216 | 55.1 | -1591 |
| ErCrO3 | 5.519 | 7.492 | 5.196 | 53.7 | -1549 |
| ErFeO3 | 5.581 | 7.563 | 5.232 | 55.2 | -1387 |
| ErNiO3 | 5.610 | 7.262 | 5.105 | 52.0 | -1229 |


Lowest-energy products of mixtures of solids, 0 K

Er2O3 + Tl: no products of lower energy found
3 PtTe2 + 7 Bi → Bi4Te3 + 3 PtBiTe   -6 ± 14 kcal/mol


Er2X2O7, X = Ti, Zr and Hf, space group Fd-3m (No. 227) (±0.03 eV per atom)

| compound | a (Å) | volume per formula unit (Å³) | formation energy (eV per formula unit) |
| --- | --- | --- | --- |
| Er2Ti2O7 | 10.022 | 125.8 | -40.22 |
| Er2Zr2O7 | 10.415 | 141.2 | -42.15 |
| Er2Hf2O7 | 10.394 | 140.4 | -42.76 |